# Relaxed crystal structures (computed, machine-learned potential, ±0.03 eV/atom)

### Li6B4O9
Space group P2_1/c (No. 14), 76 atoms in the conventional cell
Cell: a = 3.290 Å, b = 23.247 Å, c = 9.504 Å, β = 106.76 °
Li ×4; neighbours 5 O at 1.93–2.26 Å
Li ×4; neighbours 4 O at 1.91–1.98 Å
Li ×4; neighbours 5 O at 1.93–2.39 Å
Li ×4; neighbours 5 O at 2.00–2.20 Å
Li ×4; neighbours 4 O at 1.91–1.95 Å
Li ×4; neighbours 4 O at 1.87–1.96 Å
B ×4; neighbours 3 O at 1.33–1.43 Å
B ×4; neighbours 3 O at 1.33–1.40 Å
B ×4; neighbours 3 O at 1.33–1.41 Å
B ×4; neighbours 3 O at 1.35–1.43 Å
O ×4; neighbours 1 B at 1.33 Å, 4 Li at 1.93–2.26 Å
O ×4; neighbours 1 B at 1.36 Å, 4 Li at 1.91–2.05 Å
O ×4; neighbours 2 B at 1.40–1.43 Å, 1 Li at 1.97 Å
O ×4; neighbours 1 B at 1.33 Å, 4 Li at 1.91–2.02 Å
O ×4; neighbours 2 B at 1.38–1.41 Å, 1 Li at 1.97 Å
O ×4; neighbours 2 B at 1.38–1.43 Å, 1 Li at 1.94 Å
O ×4; neighbours 1 B at 1.33 Å, 4 Li at 1.87–2.39 Å
O ×4; neighbours 1 B at 1.36 Å, 4 Li at 1.95–2.24 Å
O ×4; neighbours 1 B at 1.35 Å, 4 Li at 1.90–2.20 Å
Volume 174.0 Å³ per formula unit, formation energy -2.617 eV/atom

---

### LiBO2
Space group P2_1/c (No. 14), 16 atoms in the conventional cell
Cell: a = 5.814 Å, b = 4.342 Å, c = 6.379 Å, β = 115.55 °
Li ×4; neighbours 4 O at 1.92–1.98 Å
B ×4; neighbours 3 O at 1.32–1.41 Å
O ×4; neighbours 2 B at 1.39–1.41 Å, 1 Li at 1.96 Å
O ×4; neighbours 1 B at 1.32 Å, 3 Li at 1.92–1.98 Å
Volume 36.3 Å³ per formula unit, formation energy -2.666 eV/atom

---

### LiB3O5
Space group Pnma (No. 62), 144 atoms in the conventional cell
Cell: a = 8.250 Å, b = 7.559 Å, c = 17.134 Å
Li ×4; neighbours 6 O at 1.94–2.38 Å
Li ×4; neighbours 4 O at 1.85–2.06 Å
Li ×4; neighbours 4 O at 1.87–2.10 Å
Li ×4; neighbours 5 O at 2.01–2.11 Å
B ×8; neighbours 4 O at 1.43–1.59 Å
B ×8; neighbours 4 O at 1.43–1.54 Å
B ×8; neighbours 4 O at 1.41–1.49 Å
B ×8; neighbours 3 O at 1.35–1.40 Å
B ×8; neighbours 4 O at 1.41–1.52 Å
B ×8; neighbours 4 O at 1.41–1.55 Å
O ×8; neighbours 2 B at 1.43 Å, 1 Li at 1.94 Å
O ×8; neighbours 2 B at 1.37–1.51 Å, 2 Li at 2.06–2.10 Å
O ×8; neighbours 2 B at 1.35–1.44 Å, 1 Li at 2.05 Å
O ×8; neighbours 3 B at 1.48–1.59 Å, 1 Li at 2.38 Å
O ×8; neighbours 3 B at 1.49–1.55 Å
O ×8; neighbours 3 B at 1.49–1.54 Å
O ×8; neighbours 2 B at 1.42–1.43 Å, 1 Li at 2.01 Å
O ×4; neighbours 2 B at 1.44 Å, 1 Li at 1.91 Å
O ×4; neighbours 2 B at 1.41 Å, 1 Li at 2.05 Å
O ×4; neighbours 2 B at 1.41 Å, 1 Li at 1.85 Å
O ×4; neighbours 2 B at 1.40 Å, 1 Li at 2.26 Å
O ×4; neighbours 2 B at 1.45 Å, 2 Li at 2.10 Å
O ×4; neighbours 2 B at 1.41 Å, 1 Li at 1.87 Å
Volume 66.8 Å³ per formula unit, formation energy -2.706 eV/atom